# Relaxed crystal structures (computed, ±5 kJ/mol per atom)

### ZnGaNO
Space group P3m1 (No. 156), 32 atoms in the conventional cell
Cell: a = 6.457 Å, c = 10.339 Å
Zn ×1 at 0.6667 0.3333 0.9921; neighbours 4 O at 2.00–2.02 Å
Zn ×3 at 0.8291 0.6582 0.7368; neighbours 1 N at 1.89 Å, 3 O at 1.96–2.14 Å
Zn ×3 at 0.6736 0.8368 0.4911; neighbours 2 O at 1.95–2.15 Å, 2 N at 1.96 Å
Zn ×1 at 0.3333 0.6667 0.2572; neighbours 1 O at 1.98 Å, 3 N at 2.04 Å
Ga ×1 at 0.3333 0.6667 0.7471; neighbours 3 O at 1.86 Å, 1 N at 1.96 Å
Ga ×3 at 0.1688 0.3375 0.0059; neighbours 2 N at 1.87–1.97 Å, 2 O at 1.94 Å
Ga ×3 at 0.8387 0.6773 0.2558; neighbours 3 N at 1.87–1.95 Å, 1 O at 2.06 Å
Ga ×1 at 0.6667 0.3333 0.4973; neighbours 4 N at 1.91–1.95 Å
N ×1 at 0.6667 0.3333 0.6862; neighbours 3 Zn at 1.89 Å, 1 Ga at 1.95 Å
N ×3 at 0.8278 0.1722 0.4362; neighbours 2 Ga at 1.87–1.91 Å, 2 Zn at 1.96 Å
N ×3 at 0.1630 0.8370 0.1863; neighbours 3 Ga at 1.87–1.95 Å, 1 Zn at 2.04 Å
N ×1 at 0.3333 0.6667 0.9368; neighbours 4 Ga at 1.96 Å
O ×3 at 0.1735 0.8265 0.6990; neighbours 1 Ga at 1.86 Å, 3 Zn at 1.96–2.15 Å
O ×3 at 0.8415 0.1585 0.9436; neighbours 2 Ga at 1.94 Å, 2 Zn at 2.02–2.14 Å
O ×1 at 0.3333 0.6667 0.4491; neighbours 4 Zn at 1.95–1.98 Å
O ×1 at 0.6667 0.3333 0.1856; neighbours 1 Zn at 2.00 Å, 3 Ga at 2.06 Å
Volume 46.7 Å³ per formula unit, formation energy -446 kJ/mol

### Zr6Ni20P13
Space group P-6 (No. 174), 39 atoms in the conventional cell
Cell: a = 12.440 Å, c = 3.610 Å
Zr ×3 at 0.8083 0.2825 0.0000; neighbours 6 P at 2.75–2.82 Å, 10 Ni at 2.81–3.45 Å, 4 Zr at 3.61–3.72 Å
Zr ×3 at 0.1920 0.7179 0.5000; neighbours 6 P at 2.76–2.82 Å, 10 Ni at 2.81–3.14 Å, 4 Zr at 3.61–3.72 Å
Ni ×3 at 0.4187 0.9803 0.5000; neighbours 4 P at 2.23–2.26 Å, 4 Ni at 2.57–2.60 Å, 4 Zr at 2.97–3.07 Å
Ni ×3 at 0.5850 0.0201 0.0000; neighbours 4 P at 2.21–2.27 Å, 4 Ni at 2.59 Å, 4 Zr at 2.97–3.07 Å
Ni ×3 at 0.9234 0.0812 0.0000; neighbours 5 P at 2.29–2.53 Å, 9 Ni at 2.63–2.95 Å, 1 Zr at 3.45 Å
Ni ×3 at 0.0944 0.8955 0.5000; neighbours 4 P at 2.14–2.29 Å, 7 Ni at 2.49–2.68 Å, 1 Zr at 3.01 Å
Ni ×1 at 0.3333 0.6667 0.0000; neighbours 3 P at 2.14 Å, 6 Zr at 2.81 Å
Ni ×1 at 0.6667 0.3333 0.5000; neighbours 3 P at 2.14 Å, 6 Zr at 2.81 Å
Ni ×3 at 0.6765 0.7476 0.0000; neighbours 4 P at 2.24–2.28 Å, 5 Ni at 2.54–2.63 Å, 3 Zr at 2.96–3.05 Å
Ni ×3 at 0.9216 0.6765 0.5000; neighbours 4 P at 2.19–2.32 Å, 5 Ni at 2.49–2.75 Å, 3 Zr at 2.91–3.14 Å
P ×1 at 0.0000 0.0000 0.5000; neighbours 9 Ni at 2.14–2.48 Å
P ×3 at 0.2322 0.2866 0.0000; neighbours 7 Ni at 2.21–2.32 Å, 2 Zr at 2.76 Å
P ×3 at 0.7662 0.7120 0.5000; neighbours 7 Ni at 2.19–2.53 Å, 2 Zr at 2.75 Å
P ×3 at 0.4723 0.6132 0.0000; neighbours 5 Ni at 2.14–2.27 Å, 4 Zr at 2.79–2.82 Å
P ×3 at 0.8591 0.4736 0.5000; neighbours 5 Ni at 2.14–2.26 Å, 4 Zr at 2.79–2.82 Å
Volume 483.8 Å³ per formula unit, formation energy -3553 kJ/mol